# Relaxed crystal structure (computed, ±0.03 eV/atom)

NaZnSiO4
Space group P2_12_12_1 (No. 19), 28 atoms in the conventional cell
Cell: a = 5.167 Å, b = 7.078 Å, c = 9.487 Å
Na ×4 at 0.0173 0.6878 0.8472; neighbours 5 O at 2.32–2.43 Å
Zn ×4 at 0.4721 0.4010 0.9974; neighbours 4 O at 1.93–1.98 Å
Si ×4 at 0.5228 0.5080 0.6676; neighbours 4 O at 1.61–1.68 Å
O ×4 at 0.8329 0.5081 0.6574; neighbours 1 Si at 1.61 Å, 1 Zn at 1.93 Å, 2 Na at 2.40 Å
O ×4 at 0.4193 0.5439 0.8266; neighbours 1 Si at 1.62 Å, 1 Zn at 1.93 Å, 1 Na at 2.32 Å
O ×4 at 0.6171 0.1577 0.9381; neighbours 1 Si at 1.63 Å, 2 Zn at 1.96–1.98 Å
O ×4 at 0.6090 0.8120 0.9013; neighbours 1 Si at 1.68 Å, 2 Na at 2.34–2.43 Å
Volume 86.7 Å³ per formula unit, formation energy -2.161 eV/atom